Isostructural CaEAsO5, E = V, Mn, Fe, Co and Ni, P2_12_12_1 (No. 19) (calculated, from a machine-learned potential, ±0.7 kcal/mol per atom)

compound  a (Å)  b (Å)  c (Å)  E–O distance (Å)  formation energy from the elements (kcal/mol)
CaVAsO5   5.863  7.472  8.902  1.89              -447
CaMnAsO5  5.787  7.516  9.016  1.85              -421
CaFeAsO5  5.865  7.533  8.924  1.86              -396
CaCoAsO5  5.738  7.471  8.845  1.80              -367
CaNiAsO5  5.736  7.392  8.738  1.83              -356

* * *

Isostructural CaTTiP3O12, T = Cr, Fe, Co and Cu, R3c (No. 161) (±0.03 eV per atom)

compound,a (Å),c (Å),volume per formula unit (Å³),formation energy from the elements (eV per formula unit)
CaCrTiP3O12,8.485,21.625,224.7,-51.11
CaFeTiP3O12,8.528,21.629,227.0,-49.50
CaCoTiP3O12,8.523,21.526,225.7,-47.54
CaCuTiP3O12,8.456,21.566,222.6,-45.21